Ternary sulfides from MnS and sulfides of the lanthanides (calculated, ±0.16 eV)

- Tb: reaction Tb2S3 + MnS ⟶ Tb2MnS4, reaction energy per formula unit formed 0.19 eV, change in volume 6.0 %
- Er: reaction Er2S3 + MnS ⟶ Er2MnS4, reaction energy per formula unit formed 0.05 eV, change in volume 5.9 %
- Tm: reaction Tm2S3 + MnS ⟶ Tm2MnS4, reaction energy per formula unit formed 0.17 eV, change in volume 1.6 %
- Lu: reaction Lu2S3 + MnS ⟶ Lu2MnS4, reaction energy per formula unit formed -0.10 eV, change in volume 4.5 %


Ternary sulfides from ZrS2 and sulfides of the lanthanides (±4 kcal/mol)

- La: reaction La2S3 + ZrS2 -> La2ZrS5, reaction energy per formula unit formed -14 kcal/mol
- Ce: reaction Ce2S3 + ZrS2 -> Ce2ZrS5, reaction energy per formula unit formed -13 kcal/mol
- Pr: reaction Pr2S3 + ZrS2 -> Pr2ZrS5, reaction energy per formula unit formed -13 kcal/mol
- Nd: reaction Nd2S3 + ZrS2 -> Nd2ZrS5, reaction energy per formula unit formed -12 kcal/mol
- Sm: reaction Sm2S3 + ZrS2 -> Sm2ZrS5, reaction energy per formula unit formed -10 kcal/mol
- Gd: reaction Gd2S3 + ZrS2 -> Gd2ZrS5, reaction energy per formula unit formed -8 kcal/mol
- Tb: reaction Tb2S3 + ZrS2 -> Tb2ZrS5, reaction energy per formula unit formed -7 kcal/mol
- Dy: reaction Dy2S3 + ZrS2 -> Dy2ZrS5, reaction energy per formula unit formed -7 kcal/mol
- Ho: reaction Ho2S3 + ZrS2 -> Ho2ZrS5, reaction energy per formula unit formed -6 kcal/mol
- Er: reaction Er2S3 + ZrS2 -> Er2ZrS5, reaction energy per formula unit formed -5 kcal/mol